Crystal structures (computed, ±0.05 eV per atom)

MgAg5
Space group R32 (No. 155), 18 atoms in the conventional cell
Cell: a = 4.987 Å, c = 14.171 Å
Mg ×3 at 0.0000 0.0000 0.5000; neighbours 12 Ag at 2.88 Å
Ag ×9 at 0.3333 0.3347 0.6667; neighbours 10 Ag at 2.87–2.90 Å, 2 Mg at 2.89 Å
Ag ×6 at 0.6667 0.3333 0.5010; neighbours 9 Ag at 2.88–2.90 Å, 3 Mg at 2.88 Å
Volume 101.7 Å³ per formula unit, formation energy -0.48 eV per formula unit

Mg5Ag
Space group P-62m (No. 189), 6 atoms in the conventional cell
Cell: a = 5.374 Å, c = 4.944 Å
Mg ×2 at 0.6667 0.3333 0.0000; neighbours 9 Mg at 3.07–3.10 Å, 3 Ag at 3.10 Å
Mg ×3 at 0.3206 0.0000 0.5000; neighbours 10 Mg at 2.98–3.16 Å, 2 Ag at 3.01 Å
Ag ×1 at 0.0000 0.0000 0.0000; neighbours 12 Mg at 3.01–3.10 Å
Volume 123.7 Å³ per formula unit, formation energy -0.25 eV per formula unit

Mg149Ag
Space group P-6m2 (No. 187), 150 atoms in the conventional cell
Cell: a = 15.863 Å, c = 15.556 Å
Mg ×6 at 0.8049 0.0011 0.0000; neighbours 11 Mg at 3.08–3.23 Å, 1 Ag at 3.10 Å
Mg ×3 at 0.3988 0.1994 0.0000; neighbours 12 Mg at 3.16–3.19 Å
Mg ×3 at 0.5999 0.1999 0.0000; neighbours 12 Mg at 3.17–3.19 Å
Mg ×3 at 0.1991 0.3981 0.0000; neighbours 12 Mg at 3.16–3.20 Å
Mg ×6 at 0.9999 0.3991 0.0000; neighbours 12 Mg at 3.16–3.23 Å
Mg ×3 at 0.4001 0.5999 0.0000; neighbours 12 Mg at 3.17–3.19 Å
Mg ×6 at 0.0652 0.1304 0.1627; neighbours 1 Ag at 3.10 Å, 11 Mg at 3.10–3.22 Å
Mg ×12 at 0.0662 0.3319 0.1659; neighbours 12 Mg at 3.16–3.19 Å
Mg ×6 at 0.0666 0.5333 0.1663; neighbours 12 Mg at 3.17–3.19 Å
Mg ×12 at 0.4669 0.1334 0.1666; neighbours 12 Mg at 3.16 Å
Mg ×6 at 0.2664 0.5328 0.1663; neighbours 12 Mg at 3.17 Å
Mg ×2 at 0.6667 0.3333 0.1666; neighbours 12 Mg at 3.17 Å
Mg ×6 at 0.2676 0.1338 0.1670; neighbours 12 Mg at 3.16–3.18 Å
Mg ×2 at 0.0000 0.0000 0.3319; neighbours 12 Mg at 3.17–3.19 Å
Mg ×12 at 0.8004 0.9998 0.3325; neighbours 12 Mg at 3.16–3.22 Å
Mg ×12 at 0.6001 0.9998 0.3330; neighbours 12 Mg at 3.17–3.18 Å
Mg ×6 at 0.1999 0.3998 0.3330; neighbours 12 Mg at 3.17 Å
Mg ×6 at 0.5999 0.1999 0.3333; neighbours 12 Mg at 3.17 Å
Mg ×6 at 0.3999 0.1999 0.3334; neighbours 12 Mg at 3.16–3.18 Å
Mg ×6 at 0.4000 0.6000 0.3331; neighbours 12 Mg at 3.17 Å
Mg ×3 at 0.0665 0.1331 0.5000; neighbours 12 Mg at 3.17–3.19 Å
Mg ×3 at 0.2664 0.1332 0.5000; neighbours 12 Mg at 3.17–3.19 Å
Mg ×6 at 0.4665 0.1332 0.5000; neighbours 12 Mg at 3.17 Å
Mg ×6 at 0.0665 0.3330 0.5000; neighbours 12 Mg at 3.17–3.18 Å
Mg ×1 at 0.6667 0.3333 0.5000; neighbours 12 Mg at 3.18 Å
Mg ×3 at 0.0666 0.5333 0.5000; neighbours 12 Mg at 3.17 Å
Mg ×3 at 0.2666 0.5332 0.5000; neighbours 12 Mg at 3.17 Å
Ag ×1 at 0.0000 0.0000 0.0000; neighbours 12 Mg at 3.10 Å
Volume 3389.8 Å³ per formula unit, formation energy -0.17 eV per formula unit

MgAg3
Space group R-3m (No. 166), 12 atoms in the conventional cell
Cell: a = 2.955 Å, c = 27.566 Å
Mg ×3 at 0.3333 0.6667 0.6667; neighbours 6 Ag at 2.84 Å, 6 Mg at 2.95 Å
Ag ×6 at 0.6667 0.3333 0.5842; neighbours 3 Mg at 2.84 Å, 9 Ag at 2.88–2.95 Å
Ag ×3 at 0.0000 0.0000 0.5000; neighbours 12 Ag at 2.88–2.95 Å
Volume 69.5 Å³ per formula unit, formation energy -0.09 eV per formula unit

MgAg
Space group Pm-3m (No. 221), 2 atoms in the conventional cell
Cell: a = 3.288 Å
Mg ×1 at 0.5000 0.5000 0.5000; neighbours 8 Ag at 2.85 Å, 6 Mg at 3.29 Å
Ag ×1 at 0.0000 0.0000 0.0000; neighbours 8 Mg at 2.85 Å, 6 Ag at 3.29 Å
Volume 35.5 Å³ per formula unit, formation energy -0.40 eV per formula unit

Mg5Ag
Space group Amm2 (No. 38), 12 atoms in the conventional cell
Cell: a = 4.945 Å, b = 3.167 Å, c = 15.963 Å
Mg ×2 at 0.5000 0.5000 0.5005; neighbours 12 Mg at 3.10–3.18 Å
Mg ×2 at 0.5000 0.5000 0.8274; neighbours 8 Mg at 3.00–3.18 Å, 4 Ag at 3.04 Å
Mg ×2 at 0.5000 0.0000 0.6680; neighbours 10 Mg at 3.00–3.17 Å, 2 Ag at 3.03 Å
Mg ×2 at 0.0000 0.5000 0.9374; neighbours 2 Ag at 3.00 Å, 10 Mg at 3.03–3.35 Å
Mg ×2 at 0.0000 0.5000 0.6221; neighbours 2 Ag at 2.95 Å, 10 Mg at 3.03–3.35 Å
Ag ×2 at 0.0000 0.0000 0.7780; neighbours 10 Mg at 2.95–3.04 Å, 2 Ag at 3.17 Å
Volume 125.0 Å³ per formula unit, formation energy -0.21 eV per formula unit

* * *

Crystal structures (±0.03 eV/atom)

Ag2MgO4
Space group P1 (No. 1), 56 atoms in the conventional cell
Cell: a = 6.073 Å, b = 6.491 Å, c = 19.125 Å, α = 94.04 °, β = 93.66 °, γ = 115.05 °
Mg ×1; neighbours 5 O at 2.02–2.21 Å
Mg ×1; neighbours 6 O at 2.00–2.16 Å
Mg ×1; neighbours 4 O at 1.95–2.13 Å
Mg ×1; neighbours 6 O at 2.05–2.13 Å
Mg ×1; neighbours 6 O at 2.06–2.09 Å
Mg ×1; neighbours 6 O at 2.00–2.17 Å
Mg ×1; neighbours 6 O at 2.06–2.13 Å
Mg ×1; neighbours 6 O at 2.00–2.13 Å
Ag ×1; neighbours 6 O at 1.97–2.47 Å
Ag ×1; neighbours 5 O at 1.97–2.76 Å
Ag ×1; neighbours 6 O at 1.96–2.62 Å
Ag ×1; neighbours 5 O at 2.08–2.58 Å
Ag ×1; neighbours 6 O at 2.00–2.49 Å
Ag ×1; neighbours 5 O at 2.01–2.30 Å
Ag ×1; neighbours 5 O at 2.00–2.68 Å
Ag ×1; neighbours 6 O at 1.95–2.54 Å
Ag ×1; neighbours 6 O at 2.02–2.06 Å
Ag ×1; neighbours 5 O at 2.01–2.49 Å
Ag ×1; neighbours 6 O at 1.99–2.62 Å
Ag ×1; neighbours 6 O at 1.98–2.65 Å
Ag ×1; neighbours 6 O at 2.02–2.14 Å
Ag ×1; neighbours 5 O at 2.08–2.53 Å
Ag ×1; neighbours 5 O at 1.98–2.75 Å
Ag ×1; neighbours 4 O at 2.11–2.29 Å
O ×1; neighbours 2 Ag at 1.98–2.01 Å, 2 Mg at 2.10 Å
O ×1; neighbours 2 Mg at 1.95–2.00 Å, 2 Ag at 2.01–2.62 Å
O ×1; neighbours 2 Ag at 2.02–2.07 Å, 2 Mg at 2.14 Å
O ×1; neighbours 1 Mg at 2.02 Å, 3 Ag at 2.05–2.47 Å
O ×1; neighbours 4 Ag at 1.96–2.76 Å, 1 Mg at 2.21 Å
O ×1; neighbours 2 Ag at 1.98–2.03 Å, 2 Mg at 2.07–2.12 Å
O ×1; neighbours 3 Ag at 2.01–2.17 Å, 1 Mg at 2.16 Å
O ×1; neighbours 3 Ag at 2.00–2.54 Å, 1 Mg at 2.05 Å
O ×1; neighbours 2 Ag at 2.02–2.04 Å, 2 Mg at 2.13 Å
O ×1; neighbours 3 Ag at 1.97–2.54 Å, 1 Mg at 2.02 Å
O ×1; neighbours 1 Mg at 1.98 Å, 3 Ag at 2.03–2.49 Å
O ×1; neighbours 3 Ag at 1.97–2.07 Å, 1 Mg at 2.12 Å
O ×1; neighbours 2 Ag at 1.99–2.08 Å, 2 Mg at 2.00–2.06 Å
O ×1; neighbours 3 Ag at 1.95–2.49 Å, 1 Mg at 2.07 Å
O ×1; neighbours 2 Ag at 2.04–2.08 Å, 2 Mg at 2.10–2.17 Å
O ×1; neighbours 3 Ag at 2.00–2.62 Å, 1 Mg at 2.09 Å
O ×1; neighbours 2 Ag at 2.02–2.12 Å, 2 Mg at 2.06–2.09 Å
O ×1; neighbours 3 Ag at 2.01–2.53 Å, 1 Mg at 2.11 Å
O ×1; neighbours 4 Ag at 2.03–2.53 Å, 1 Mg at 2.17 Å
O ×1; neighbours 2 Ag at 2.01–2.04 Å, 2 Mg at 2.02–2.12 Å
O ×1; neighbours 4 Ag at 2.03–2.58 Å, 1 Mg at 2.13 Å
O ×1; neighbours 2 Ag at 2.00–2.03 Å, 2 Mg at 2.03–2.13 Å
O ×1; neighbours 2 Ag at 2.04–2.12 Å, 2 Mg at 2.07 Å
O ×1; neighbours 2 Ag at 2.04–2.65 Å, 2 Mg at 2.05 Å
O ×1; neighbours 2 Ag at 2.07 Å, 2 Mg at 2.10–2.13 Å
O ×1; neighbours 3 Ag at 2.01–2.59 Å, 1 Mg at 2.08 Å
O ×1; neighbours 3 Ag at 2.00–2.68 Å, 1 Mg at 2.11 Å
O ×1; neighbours 2 Ag at 1.99–2.08 Å, 2 Mg at 2.00–2.06 Å
O ×1; neighbours 5 Ag at 2.06–2.75 Å
O ×1; neighbours 3 Ag at 2.01–2.23 Å, 1 Mg at 2.09 Å
O ×1; neighbours 3 Ag at 2.02–2.63 Å, 1 Mg at 2.06 Å
O ×1; neighbours 3 Ag at 1.98–2.29 Å, 1 Mg at 2.11 Å
Volume 84.7 Å³ per formula unit, formation energy -0.698 eV/atom

Ag2MgO4
Space group P1 (No. 1), 42 atoms in the conventional cell
Cell: a = 5.892 Å, b = 6.260 Å, c = 15.399 Å, α = 92.27 °, β = 92.73 °, γ = 116.19 °
Mg ×1; neighbours 5 O at 2.04–2.30 Å
Mg ×1; neighbours 4 O at 1.91–2.03 Å
Mg ×1; neighbours 6 O at 2.07–2.13 Å
Mg ×1; neighbours 5 O at 1.96–2.25 Å
Mg ×1; neighbours 6 O at 1.98–2.33 Å
Mg ×1; neighbours 6 O at 2.02–2.55 Å
Ag ×1; neighbours 6 O at 1.98–2.04 Å
Ag ×1; neighbours 6 O at 1.98–2.67 Å
Ag ×1; neighbours 4 O at 1.96–2.02 Å
Ag ×1; neighbours 6 O at 1.94–2.59 Å
Ag ×1; neighbours 5 O at 1.99–2.74 Å
Ag ×1; neighbours 5 O at 1.96–2.65 Å
Ag ×1; neighbours 5 O at 2.07–2.74 Å
Ag ×1; neighbours 4 O at 2.01–2.02 Å
Ag ×1; neighbours 5 O at 1.98–2.68 Å
Ag ×1; neighbours 4 O at 1.96–2.01 Å
Ag ×1; neighbours 4 O at 1.98–2.03 Å
Ag ×1; neighbours 5 O at 2.11–2.50 Å
O ×1; neighbours 2 Ag at 1.99–2.01 Å, 2 Mg at 2.09–2.12 Å
O ×1; neighbours 3 Ag at 1.99–2.59 Å, 1 Mg at 2.03 Å
O ×1; neighbours 2 Ag at 2.00–2.04 Å, 2 Mg at 2.09–2.17 Å
O ×1; neighbours 2 Mg at 1.98–2.04 Å, 2 Ag at 2.01–2.66 Å
O ×1; neighbours 2 Mg at 2.03–2.07 Å, 2 Ag at 2.03 Å
O ×1; neighbours 3 Ag at 2.03–2.67 Å, 1 Mg at 2.13 Å
O ×1; neighbours 1 Mg at 1.96 Å, 2 Ag at 1.98 Å
O ×1; neighbours 2 Ag at 1.98–2.01 Å, 1 Mg at 2.13 Å
O ×1; neighbours 4 Ag at 1.98–2.56 Å
O ×1; neighbours 2 Mg at 1.95–2.13 Å, 2 Ag at 1.98–2.23 Å
O ×1; neighbours 2 Mg at 1.91–2.09 Å, 3 Ag at 1.96–2.74 Å
O ×1; neighbours 3 Ag at 1.94–2.08 Å, 1 Mg at 2.08 Å
O ×1; neighbours 1 Ag at 1.96 Å, 2 Mg at 2.00–2.06 Å
O ×1; neighbours 2 Ag at 1.96–2.01 Å, 1 Mg at 2.10 Å
O ×1; neighbours 3 Ag at 2.01–2.68 Å, 1 Mg at 2.12 Å
O ×1; neighbours 3 Ag at 2.00–2.22 Å, 1 Mg at 2.30 Å
O ×1; neighbours 3 Ag at 1.99–2.07 Å
O ×1; neighbours 2 Ag at 2.03 Å, 2 Mg at 2.12–2.55 Å
O ×1; neighbours 3 Ag at 2.01–2.08 Å, 1 Mg at 2.25 Å
O ×1; neighbours 3 Ag at 1.99–2.65 Å, 1 Mg at 2.02 Å
O ×1; neighbours 3 Ag at 1.96–2.17 Å, 1 Mg at 2.05 Å
O ×1; neighbours 2 Ag at 1.98–2.15 Å, 1 Mg at 2.10 Å
O ×1; neighbours 2 Ag at 1.99–2.01 Å, 2 Mg at 2.14–2.31 Å
O ×1; neighbours 2 Ag at 2.00–2.11 Å, 2 Mg at 2.13–2.33 Å
Volume 84.7 Å³ per formula unit, formation energy -0.727 eV/atom

Ag4MgO6
Space group R3m (No. 160), 33 atoms in the conventional cell
Cell: a = 6.218 Å, c = 14.045 Å
Mg ×3; neighbours 6 O at 2.14–2.24 Å
Ag ×9; neighbours 4 O at 1.97–2.01 Å
Ag ×3; neighbours 6 O at 2.23–2.49 Å
O ×9; neighbours 3 Ag at 1.97–2.23 Å, 1 Mg at 2.24 Å
O ×9; neighbours 3 Ag at 2.01–2.49 Å, 1 Mg at 2.14 Å
Volume 156.7 Å³ per formula unit, formation energy -0.445 eV/atom

Ag4MgO6
Space group P1 (No. 1), 11 atoms in the conventional cell
Cell: a = 4.091 Å, b = 5.754 Å, c = 6.441 Å, α = 79.50 °, β = 74.43 °, γ = 69.52 °
Mg ×1; neighbours 6 O at 1.99–2.20 Å
Ag ×1; neighbours 5 O at 1.99–2.74 Å
Ag ×1; neighbours 6 O at 2.10–2.74 Å
Ag ×1; neighbours 6 O at 1.98–2.73 Å
Ag ×1; neighbours 5 O at 1.99–2.55 Å
O ×1; neighbours 2 Mg at 1.99–2.16 Å, 4 Ag at 2.00–2.74 Å
O ×1; neighbours 4 Ag at 2.00–2.39 Å
O ×1; neighbours 3 Ag at 2.02–2.36 Å, 1 Mg at 2.13 Å
O ×1; neighbours 4 Ag at 1.98–2.73 Å, 1 Mg at 2.18 Å
O ×1; neighbours 4 Ag at 2.04–2.72 Å, 1 Mg at 2.20 Å
O ×1; neighbours 3 Ag at 1.99–2.67 Å, 1 Mg at 2.04 Å
Volume 136.1 Å³ per formula unit, formation energy -0.386 eV/atom